# Relaxed crystal structure (calculated, machine-learned potential, ±0.03 eV per atom)

LiCoBO3
Space group P2_1/c (No. 14), 24 atoms in the conventional cell
Cell: a = 5.165 Å, b = 8.297 Å, c = 6.511 Å, β = 111.98 °
Li ×4 at 0.8317 0.9461 0.0999; neighbours 4 O at 1.90–2.08 Å
Co ×4 at 0.6033 0.2805 0.2296; neighbours 4 O at 1.91–2.02 Å
B ×4 at 0.8279 0.6237 0.1948; neighbours 3 O at 1.35–1.40 Å
O ×4 at 0.2554 0.9992 0.2047; neighbours 1 B at 1.38 Å, 2 Li at 1.92–2.08 Å, 1 Co at 1.94 Å
O ×4 at 0.6381 0.7476 0.0942; neighbours 1 B at 1.40 Å, 1 Li at 1.92 Å, 2 Co at 2.00–2.02 Å
O ×4 at 0.0974 0.6296 0.2132; neighbours 1 B at 1.35 Å, 1 Li at 1.90 Å, 1 Co at 1.91 Å
Volume 64.7 Å³ per formula unit, formation energy -12.76 eV per formula unit